# Mixtures of solids and their lowest-energy products at 0 K (computed)

2 TlCl + Mn → 2 Tl + MnCl2
Formation energies (eV): TlCl -2.10; Mn 0.00; Tl 0.00; MnCl2 -5.12.
ΔE = 2×(0.00) + 1×(-5.12) − 2×(-2.10) − 1×(0.00) = -0.92 ± 0.1 eV

K2O + Ni: no products of lower energy found

ScF3 + RhF3: no products of lower energy found